## Polymorphs of In5Br7 (computed, ±8 kJ/mol)

1) C2/c, 389.0 Å³ per formula unit, energy above the lowest 0.0 kJ/mol; a = 18.442 Å, b = 18.429 Å, c = 18.896 Å, β = 104.2 °
   In: 3 to 6 Br at 2.55–3.64 Å, 0 to 1 In at 2.70 Å
   Br: 2 to 5 In at 2.55–3.64 Å

2) P4_12_12, 389.1 Å³ per formula unit, energy above the lowest 0.0 kJ/mol; a = 13.036 Å, c = 36.631 Å
   In: 3 to 7 Br at 2.55–3.65 Å, 0 to 1 In at 2.70 Å
   Br: 2 to 5 In at 2.55–3.65 Å

---

## Polymorphs of In6ReO12 (±7 meV/atom)

1) R-3, 229.2 Å³ per formula unit, relative energy 5 meV/atom; a = 9.455 Å, c = 8.883 Å
   In: 7 O at 2.06–2.79 Å
   Re: 6 O at 1.92 Å
   O: 3 to 4 In at 2.06–2.79 Å, 0 to 1 Re at 1.92 Å
2) P-1, 230.4 Å³ per formula unit, relative energy 0 meV/atom; a = 6.038 Å, b = 6.281 Å, c = 6.351 Å, α = 100.4 °, β = 97.6 °, γ = 99.4 °
   In: 7 O at 2.05–2.91 Å
   Re: 6 O at 1.79–2.00 Å
   O: 3 to 4 In at 2.05–2.91 Å, 0 to 1 Re at 1.79–2.00 Å

---

## Polymorphs of InBN2

A) R-3m, 48.9 Å³ per formula unit, energy above the lowest 0 meV/atom; a = 3.393 Å, c = 14.721 Å
   In (0.667, 0.333, 0.333): 6 N at 2.25 Å
   B (0.333, 0.667, 0.167): 2 N at 1.34 Å
   N (0.333, 0.667, 0.257): 1 B at 1.34 Å, 3 In at 2.25 Å
B) P6_3/mmc, 48.9 Å³ per formula unit, energy above the lowest 0 meV/atom; a = 3.392 Å, c = 9.815 Å
   In (0.000, 0.000, 0.000): 6 N at 2.26 Å
   B (0.667, 0.333, 0.250): 2 N at 1.34 Å
   N (0.667, 0.333, 0.114): 1 B at 1.34 Å, 3 In at 2.26 Å

---

## Polymorphs of InBiO3

a) R3m, 76.7 Å³ per formula unit, relative energy 36 meV/atom
   In: 6 O at 2.08–2.24 Å
   Bi: 3 O at 2.12 Å
   O: 2 In at 2.08–2.24 Å, 1 Bi at 2.12 Å

b) Pnma, 67.3 Å³ per formula unit, relative energy 5 meV/atom
   In: 6 O at 2.16–2.20 Å
   Bi: 8 O at 2.16–2.89 Å
   O: 2 Bi at 2.16–2.64 Å, 2 In at 2.16 Å
   O: 2 In at 2.17–2.20 Å, 3 Bi at 2.22–2.89 Å

c) Pna2_1, 69.2 Å³ per formula unit, relative energy 0 meV/atom
   In: 6 O at 2.12–2.26 Å
   Bi: 6 O at 2.17–2.83 Å
   O: 2 In at 2.15–2.18 Å, 2 Bi at 2.26–2.55 Å
   O: 2 In at 2.12–2.26 Å, 2 Bi at 2.24–2.45 Å
   O: 2 In at 2.14–2.19 Å, 2 Bi at 2.17–2.83 Å

---

## Polymorphs of InCl (±0.3 kcal/mol)

1) P2_13, 56.6 Å³ per formula unit, energy above the lowest 0.0 kcal/mol; a = 12.188 Å
   In (0.250, 0.219, 0.972): 5 Cl at 2.87–3.37 Å
   In (0.751, 0.780, 0.030): 4 Cl at 2.87–3.37 Å
   In (0.031, 0.031, 0.031): 3 Cl at 2.87 Å
   In (0.467, 0.467, 0.467): 3 Cl at 2.87 Å
   Cl (0.948, 0.999, 0.300): 5 In at 2.87–3.37 Å
   Cl (0.055, 0.988, 0.800): 3 In at 2.87–2.91 Å
   Cl (0.207, 0.207, 0.207): 6 In at 2.92–3.37 Å
   Cl (0.799, 0.799, 0.799): 3 In at 2.89 Å
2) Cmcm, 57.2 Å³ per formula unit, energy above the lowest 0.1 kcal/mol; a = 4.203 Å, b = 12.149 Å, c = 4.482 Å
   In (0.000, 0.611, 0.250): 5 Cl at 2.81–3.12 Å
   Cl (0.500, 0.657, 0.750): 5 In at 2.81–3.12 Å

---

## Polymorphs of InGa3 (±7 meV/atom)

A) P6_3/mmc, 80.3 Å³ per formula unit, energy above the lowest 8 meV/atom
   In: 12 Ga at 3.05–3.08 Å
   Ga: 6 Ga at 2.97–3.02 Å, 4 In at 3.05–3.08 Å
B) Pm-3m, 80.0 Å³ per formula unit, energy above the lowest 0 meV/atom
   In: 12 Ga at 3.05 Å
   Ga: 4 In at 3.05 Å, 8 Ga at 3.05 Å